Crystal structures of Li2HgTl (computed, from a machine-learned potential, ±3 kJ/mol)

A) P4/mmm, 71.9 Å³ per formula unit, energy above the lowest 2.3 kJ/mol; a = 4.656 Å, c = 3.316 Å
   Li (0.500, 0.000, 0.000): 4 Tl at 2.86 Å, 4 Hg at 2.86 Å
   Tl (0.500, 0.500, 0.500): 8 Li at 2.86 Å, 4 Hg at 3.29 Å, 2 Tl at 3.32 Å
   Hg (0.000, 0.000, 0.500): 8 Li at 2.86 Å, 4 Tl at 3.29 Å

B) Fm-3m, 71.7 Å³ per formula unit, energy above the lowest 2.5 kJ/mol; a = 6.593 Å
   Li (0.750, 0.750, 0.750): 4 Tl at 2.85 Å, 4 Hg at 2.85 Å
   Tl (0.500, 0.500, 0.500): 8 Li at 2.85 Å, 6 Hg at 3.30 Å
   Hg (0.000, 0.000, 0.000): 8 Li at 2.85 Å, 6 Tl at 3.30 Å

C) P4/mmm, 72.3 Å³ per formula unit, energy above the lowest 0.0 kJ/mol; a = 3.302 Å, c = 6.632 Å
   Li (0.000, 0.000, 0.236): 4 Hg at 2.81 Å, 4 Tl at 2.92 Å, 1 Li at 3.13 Å
   Tl (0.500, 0.500, 0.500): 8 Li at 2.92 Å, 4 Tl at 3.30 Å, 2 Hg at 3.32 Å
   Hg (0.500, 0.500, 0.000): 8 Li at 2.81 Å, 2 Tl at 3.32 Å